# Relaxed crystal structures (calculated, from a machine-learned potential, ±1.2 kcal/mol per atom)

Sr2ScFePO3
Space group P4/nmm (No. 129), 16 atoms in the conventional cell, origin choice 2
Cell: a = 3.992 Å, c = 15.435 Å
Sr ×2 at 0.7500 0.7500 0.8198
Sr ×2 at 0.7500 0.7500 0.5875
Sc ×2 at 0.2500 0.2500 0.6973
Fe ×2 at 0.7500 0.2500 0.0000
P ×2 at 0.2500 0.2500 0.9282
O ×4 at 0.7500 0.2500 0.7195
O ×2 at 0.2500 0.2500 0.5685
Volume 123.0 Å³ per formula unit, formation energy -491 kcal/mol

Rh2MoO6
Space group P4_2/mnm (No. 136), 18 atoms in the conventional cell
Cell: a = 4.594 Å, c = 9.011 Å
Mo ×2 at 0.0000 0.0000 0.0000
Rh ×4 at 0.5000 0.5000 0.8314
O ×8 at 0.6967 0.6967 0.6563
O ×4 at 0.3024 0.3024 0.0000
Volume 95.1 Å³ per formula unit, formation energy -280 kcal/mol

Er3Pd2
Space group P4/mbm (No. 127), 10 atoms in the conventional cell
Cell: a = 7.640 Å, c = 3.878 Å
Er ×4 at 0.6632 0.8368 0.5000
Er ×2 at 0.5000 0.5000 0.0000
Pd ×4 at 0.6332 0.1332 0.0000
Volume 113.2 Å³ per formula unit, formation energy -89 kcal/mol

ZnFe3Sn2S8
Space group Imm2 (No. 44), 28 atoms in the conventional cell
Cell: a = 7.054 Å, b = 7.207 Å, c = 10.069 Å
Zn ×2 at 0.5000 0.0000 0.5122
Fe ×4 at 0.2499 0.0000 0.1248
Fe ×2 at 0.0000 0.0000 0.7381
Sn ×4 at 0.5000 0.2488 0.8746
S ×4 at 0.7492 0.0000 0.3545
S ×4 at 0.0000 0.2140 0.1273
S ×4 at 0.7547 0.0000 0.8963
S ×4 at 0.5000 0.7867 0.1224
Volume 256.0 Å³ per formula unit, formation energy -174 kcal/mol

Li2Nb4O11
Space group Cc (No. 9), 68 atoms in the conventional cell
Cell: a = 11.128 Å, b = 6.055 Å, c = 12.620 Å, β = 105.88 °
Li ×4 at 0.9094 0.9256 0.9478
Li ×4 at 0.6789 0.2033 0.5301
Nb ×4 at 0.8238 0.5766 0.2601
Nb ×4 at 0.7232 0.7234 0.4959
Nb ×4 at 0.9895 0.1280 0.2322
Nb ×4 at 0.6697 0.0795 0.2529
O ×4 at 0.6084 0.3633 0.2478
O ×4 at 0.8246 0.5859 0.4099
O ×4 at 0.7568 0.5174 0.0975
O ×4 at 0.8402 0.2400 0.2820
O ×4 at 0.9151 0.1272 0.0860
O ×4 at 0.9943 0.4763 0.2472
O ×4 at 0.5695 0.6320 0.4139
O ×4 at 0.6570 0.7454 0.2259
O ×4 at 0.7279 0.0170 0.4115
O ×4 at 0.6719 0.0784 0.0987
O ×4 at 0.8883 0.8581 0.2606
Volume 204.5 Å³ per formula unit, formation energy -1085 kcal/mol

MgMnO2
Space group P-1 (No. 2), 16 atoms in the conventional cell
Cell: a = 2.973 Å, b = 8.227 Å, c = 8.304 Å, α = 85.62 °, β = 79.78 °, γ = 79.66 °
Mg ×2 at 0.9266 0.9091 0.2349
Mg ×2 at 0.3133 0.2655 0.1073
Mn ×2 at 0.3190 0.7795 0.5833
Mn ×2 at 0.0906 0.5858 0.2350
O ×2 at 0.0822 0.2608 0.5766
O ×2 at 0.2980 0.6042 0.7997
O ×2 at 0.6731 0.9223 0.7330
O ×2 at 0.5553 0.7642 0.1225
Volume 49.1 Å³ per formula unit, formation energy -217 kcal/mol

LiSr2H3B10O19
Space group P1 (No. 1), 70 atoms in the conventional cell
Cell: a = 6.596 Å, b = 10.942 Å, c = 11.127 Å, α = 61.75 °, β = 73.10 °, γ = 72.62 °
Sr: neighbours 9 to 10 O at 2.45–3.37 Å
Li: neighbours 4 to 5 O at 1.85–2.42 Å
B: neighbours 3 to 4 O at 1.34–1.55 Å
H: neighbours 1 O at 0.96–0.99 Å
O: neighbours 1 to 2 B at 1.34–1.55 Å, 0 to 2 Sr at 2.45–3.37 Å, 0 to 1 H at 0.96–0.99 Å, 0 to 2 Li at 1.85–2.42 Å
Volume 332.2 Å³ per formula unit, formation energy -2165 kcal/mol

H7SIO10
Space group I4_1/a (No. 88), 304 atoms in the conventional cell, origin choice 2
Cell: a = 18.426 Å, c = 9.055 Å
H ×16 at 0.7959 0.8071 0.8485
H ×16 at 0.8036 0.8252 0.4048
H ×16 at 0.7176 0.9082 0.4840
H ×16 at 0.7099 0.9080 0.9682
H ×16 at 0.5370 0.5892 0.9816
H ×16 at 0.5739 0.6349 0.6325
H ×16 at 0.5251 0.1500 0.6469
S ×16 at 0.8245 0.8565 0.1186
I ×16 at 0.4015 0.1141 0.6136
O ×16 at 0.7682 0.8411 0.0103
O ×16 at 0.7862 0.8430 0.5024
O ×16 at 0.8112 0.9238 0.7248
O ×16 at 0.8002 0.9287 0.1907
O ×16 at 0.4668 0.0678 0.4889
O ×16 at 0.4475 0.0768 0.0139
O ×16 at 0.5903 0.5904 0.9980
O ×16 at 0.6046 0.1323 0.5521
O ×16 at 0.5568 0.1384 0.2645
O ×16 at 0.4802 0.6590 0.2959
Volume 192.2 Å³ per formula unit, formation energy -413 kcal/mol